## Ni sulfides (computed, machine-learned potential, ±0.03 eV per atom of the compound)

Ni3S2: S per Ni 0.67; formation energy per Ni -0.77 eV; formation energy per S -1.15 eV. NiS: S per Ni 1.00; formation energy per Ni -0.95 eV; formation energy per S -0.95 eV. Ni3S4: S per Ni 1.33; formation energy per Ni -1.11 eV; formation energy per S -0.83 eV. NiS2: S per Ni 2.00; formation energy per Ni -1.23 eV; formation energy per S -0.61 eV.

3 NiS + S -> Ni3S4: -0.48 ± 0.2 eV, or -0.48 per S
Ni3S4 + 2 S → 3 NiS2: -0.35 ± 0.3 eV, or -0.18 per S

* * *

## Ni tellurides

{"compound": "Ni3Te2", "Te per Ni": "0.67", "formation energy per Ni (eV)": "-0.44", "formation energy per Te (eV)": "-0.67"}
{"compound": "NiTe", "Te per Ni": "1.00", "formation energy per Ni (eV)": "-0.57", "formation energy per Te (eV)": "-0.57"}
{"compound": "Ni3Te4", "Te per Ni": "1.33", "formation energy per Ni (eV)": "-0.69", "formation energy per Te (eV)": "-0.52"}
{"compound": "NiTe2", "Te per Ni": "2.00", "formation energy per Ni (eV)": "-0.88", "formation energy per Te (eV)": "-0.44"}

Ni3Te2 + Te → 3 NiTe: -0.38 ± 0.2 eV, or -0.38 per Te
Ni3Te4 + 2 Te → 3 NiTe2: -0.58 ± 0.3 eV, or -0.29 per Te